Crystal structures of Mg14LaB (calculated, ±10 kJ/mol)

a) P-6m2, 363.9 Å³ per formula unit, relative energy 107.6 kJ/mol
   La: 12 Mg at 3.23–3.30 Å
   Mg: 10 to 12 Mg at 2.99–3.41 Å, 0 to 2 La at 3.23–3.30 Å

b) Amm2, 368.3 Å³ per formula unit, relative energy 0.0 kJ/mol
   La: 2 B at 3.13 Å, 14 Mg at 3.18–3.63 Å
   Mg: 7 to 12 Mg at 2.83–3.47 Å, 0 to 1 B at 2.48–2.57 Å, 0 to 2 La at 3.18–3.63 Å
   B: 4 Mg at 2.48–2.57 Å, 2 La at 3.13 Å


Crystal structures of Mg14LaC (±7 meV/atom)

1) P1, 364.3 Å³ per formula unit, energy above the lowest 0 meV/atom; a = 6.109 Å, b = 6.197 Å, c = 11.051 Å, α = 90.2 °, β = 96.4 °, γ = 118.6 °
   La: 1 C at 2.47 Å, 17 Mg at 3.15–4.14 Å
   Mg: 7 to 12 Mg at 2.88–3.49 Å, 0 to 1 C at 2.25–2.28 Å, 0 to 3 La at 3.15–4.14 Å
   C: 5 Mg at 2.25–2.28 Å, 1 La at 2.47 Å
2) P1, 362.5 Å³ per formula unit, energy above the lowest 15 meV/atom; a = 6.216 Å, b = 6.292 Å, c = 9.924 Å, α = 73.5 °, β = 88.7 °, γ = 77.1 °
   La: 19 Mg at 3.31–4.27 Å
   Mg: 8 to 12 Mg at 2.85–3.44 Å, 0 to 3 La at 3.31–4.27 Å, 0 to 1 C at 2.21–2.25 Å
   C: 6 Mg at 2.21–2.25 Å